Crystal structures of NbN (computed, ±1.3 kJ/mol)

A) F-43m, 26.5 Å³ per formula unit, energy above the lowest 108.4 kJ/mol; a = 4.731 Å
   Nb (0.750, 0.750, 0.750): 4 N at 2.05 Å
   N (0.000, 0.000, 0.000): 4 Nb at 2.05 Å

B) P6_3mc, 25.8 Å³ per formula unit, energy above the lowest 107.5 kJ/mol; a = 3.139 Å, c = 6.051 Å
   Nb (0.667, 0.333, 0.985): 4 N at 1.97–2.10 Å
   N (0.667, 0.333, 0.659): 4 Nb at 1.97–2.10 Å

C) P6_3/mmc, 21.4 Å³ per formula unit, energy above the lowest 37.5 kJ/mol; a = 3.012 Å, c = 10.896 Å
   Nb (0.667, 0.333, 0.879): 6 N at 2.18–2.24 Å, 1 Nb at 2.82 Å
   N (0.000, 0.000, 0.000): 6 Nb at 2.18 Å
   N (0.667, 0.333, 0.250): 6 Nb at 2.24 Å

D) Pm-3m, 20.1 Å³ per formula unit, energy above the lowest 126.0 kJ/mol; a = 2.718 Å
   Nb (0.000, 0.000, 0.000): 8 N at 2.35 Å, 6 Nb at 2.72 Å
   N (0.500, 0.500, 0.500): 8 Nb at 2.35 Å

E) Fm-3m, 21.1 Å³ per formula unit, energy above the lowest 35.7 kJ/mol; a = 4.389 Å
   Nb (0.000, 0.000, 0.000): 6 N at 2.19 Å
   N (0.000, 0.500, 0.000): 6 Nb at 2.19 Å

F) P-6m2, 21.4 Å³ per formula unit, energy above the lowest 0.0 kJ/mol; a = 2.937 Å, c = 2.863 Å
   Nb (0.333, 0.667, 0.500): 6 N at 2.22 Å, 2 Nb at 2.86 Å
   N (0.000, 0.000, 0.000): 6 Nb at 2.22 Å

* * *

Relaxed crystal structure (±0.05 eV/atom)

NbN
Space group Fm-3m (No. 225), 8 atoms in the conventional cell
Cell: a = 4.389 Å
Nb ×4 at 0.0000 0.0000 0.0000; neighbours 6 N at 2.19 Å
N ×4 at 0.0000 0.5000 0.0000; neighbours 6 Nb at 2.19 Å
Volume 21.1 Å³ per formula unit, formation energy -1.054 eV/atom
Same arrangement of atoms: GdSe, AlAs, WN, LiF

* * *

Relaxed crystal structure (±5 kJ/mol per atom)

NbN
Space group F-43m (No. 216), 8 atoms in the conventional cell
Cell: a = 4.731 Å
Nb ×4 at 0.7500 0.7500 0.7500
N ×4 at 0.0000 0.0000 0.0000
Volume 26.5 Å³ per formula unit, formation energy -131 kJ/mol
Same arrangement of atoms: BeO, HgSe, SnS, AgBr

* * *

Nb nitrides (±5 kJ/mol per atom of the compound)

| compound | N per Nb | formation energy per Nb (kJ/mol) | formation energy per N (kJ/mol) |
| --- | --- | --- | --- |
| Nb2N | 0.50 | -145 | -290 |
| NbN | 1.00 | -239 | -239 |
| Nb5N6 | 1.20 | -246 | -205 |

10 NbN + N2 → 2 Nb5N6: -64 ± 180 kJ/mol, or -32 per N